# Relaxed crystal structures (calculated, machine-learned potential, ±0.05 eV per atom)

### Rb2MgLaNb2O8
Space group Pmmm (No. 47), 14 atoms in the conventional cell
Cell: a = 3.846 Å, b = 3.964 Å, c = 16.526 Å
Rb ×2 at 0.5000 0.0000 0.2108
La ×1 at 0.5000 0.0000 0.5000
Mg ×1 at 0.5000 0.5000 0.0000
Nb ×2 at 0.0000 0.5000 0.3683
O ×1 at 0.0000 0.5000 0.0000
O ×2 at 0.0000 0.5000 0.2585
O ×1 at 0.0000 0.5000 0.5000
O ×2 at 0.0000 0.0000 0.3894
O ×2 at 0.5000 0.5000 0.3917
Volume 251.9 Å³ per formula unit, formation energy −37.78 eV per formula unit

---

### SrMgZnLaNbO6
Space group R3m (No. 160), 33 atoms in the conventional cell
Cell: a = 5.775 Å, c = 19.922 Å
Sr ×3 at 0.6667 0.3333 0.1279
La ×3 at 0.3333 0.6667 0.0130
Mg ×3 at 0.0000 0.0000 0.0769
Nb ×3 at 0.3333 0.6667 0.1778
Zn ×3 at 0.6667 0.3333 0.2779
O ×9 at 0.9996 0.4998 0.2190
O ×9 at 0.1839 0.8161 0.0983
Volume 191.8 Å³ per formula unit, formation energy −28.43 eV per formula unit

---

### Mg14LaNi
Space group Amm2 (No. 38), 32 atoms in the conventional cell
Cell: a = 10.244 Å, b = 6.106 Å, c = 11.774 Å
La ×2 at 0.5000 0.0000 0.6926
Mg ×2 at 0.0000 0.5000 0.6757
Mg ×2 at 0.0000 0.0000 0.6676
Mg ×4 at 0.5000 0.7371 0.4462
Mg ×4 at 0.0000 0.7553 0.4219
Mg ×8 at 0.2486 0.7477 0.5767
Mg ×4 at 0.2990 0.0000 0.3049
Mg ×4 at 0.2338 0.5000 0.3355
Ni ×2 at 0.5000 0.5000 0.6415
Volume 368.2 Å³ per formula unit, formation energy 0.38 eV per formula unit

---

### MgLa4Ni
Space group F-43m (No. 216), 96 atoms in the conventional cell
Cell: a = 14.280 Å
La ×16 at 0.1538 0.6538 0.1538
La ×24 at 0.3099 0.5000 0.0000
La ×24 at 0.9369 0.7500 0.2500
Mg ×16 at 0.4219 0.4219 0.4219
Ni ×16 at 0.8579 0.3579 0.3579
Volume 182.0 Å³ per formula unit, formation energy −0.87 eV per formula unit
Same arrangement of atoms: La4RuCd, MgNd4Rh, Pr4IrCd, Tm4PtCd

---

### MgLaNi4
Space group F-43m (No. 216), 24 atoms in the conventional cell
Cell: a = 7.130 Å
La ×4 at 0.7500 0.2500 0.7500
Mg ×4 at 0.5000 0.5000 0.5000
Ni ×16 at 0.3733 0.8733 0.3733
Volume 90.6 Å³ per formula unit, formation energy −1.68 eV per formula unit
Same arrangement of atoms: CeYCo4, UNi4Al

---

### MgNiLa2O6
Space group R-3 (No. 148), 30 atoms in the conventional cell
Cell: a = 5.461 Å, c = 13.103 Å
La ×6 at 0.0000 0.0000 0.2493
Mg ×3 at 0.0000 0.0000 0.5000
Ni ×3 at 0.6667 0.3333 0.3333
O ×18 at 0.1232 0.7754 0.5856
Volume 112.8 Å³ per formula unit, formation energy −28.49 eV per formula unit
Same arrangement of atoms: ZnNiLa2O6, Ba2NdSbO6, Ba2BiNbO6, Ba2PrSnO6